Crystal structures (calculated, ±0.03 eV/atom)

### TbBi2IO4
Space group P4/mmm (No. 123), 8 atoms in the conventional cell
Cell: a = 3.898 Å, c = 9.501 Å
Tb ×1 at 0.5000 0.5000 0.0000
Bi ×2 at 0.0000 0.0000 0.2599
I ×1 at 0.5000 0.5000 0.5000
O ×4 at 0.5000 0.0000 0.8547
Volume 144.3 Å³ per formula unit, formation energy -2.043 eV/atom
Same arrangement of atoms: TmBi2BrO4, TmBi2IO4, LaBi2IO4, SmBi2IO4

### Bi20Pt3I36
Space group P-1 (No. 2), 59 atoms in the conventional cell
Cell: a = 11.560 Å, b = 11.569 Å, c = 18.498 Å, α = 74.69 °, β = 74.72 °, γ = 85.54 °
Bi ×2 at 0.8988 0.8564 0.9372
Bi ×2 at 0.0325 0.8074 0.1168
Bi ×2 at 0.4279 0.4660 0.4008
Bi ×2 at 0.5415 0.2749 0.2482
Bi ×2 at 0.2154 0.1762 0.2822
Bi ×2 at 0.3521 0.1294 0.4553
Bi ×2 at 0.6593 0.6607 0.1695
Bi ×2 at 0.7792 0.0484 0.0879
Bi ×2 at 0.2868 0.5152 0.2227
Bi ×2 at 0.1031 0.3642 0.4295
Pt ×1 at 0.0000 0.0000 0.0000
Pt ×2 at 0.3236 0.3236 0.3385
I ×2 at 0.2875 0.7431 0.0351
I ×2 at 0.1352 0.9468 0.2039
I ×2 at 0.9132 0.6081 0.0666
I ×2 at 0.7774 0.8287 0.2381
I ×2 at 0.5522 0.5049 0.0946
I ×2 at 0.7086 0.4521 0.2964
I ×2 at 0.4593 0.1078 0.1720
I ×2 at 0.6195 0.0753 0.3663
I ×2 at 0.4749 0.2776 0.5363
I ×2 at 0.2435 0.9427 0.4018
I ×2 at 0.1125 0.1585 0.5705
I ×2 at 0.8675 0.2237 0.1598
I ×2 at 0.6247 0.8810 0.0331
I ×2 at 0.4189 0.7236 0.2653
I ×2 at 0.1902 0.3821 0.1321
I ×2 at 0.0436 0.5915 0.3033
I ×2 at 0.2033 0.5543 0.4949
I ×2 at 0.9581 0.2124 0.3707
Volume 2301.4 Å³ per formula unit, formation energy -0.361 eV/atom

---

Crystal structures (±3 kJ/mol per atom)

Bi8Pt5I3
Space group C2/m (No. 12), 32 atoms in the conventional cell
Cell: a = 18.348 Å, b = 3.933 Å, c = 13.299 Å, β = 112.70 °
Bi ×4 at 0.3946 0.5000 0.5204; neighbours 4 Pt at 2.76–2.90 Å, 3 I at 3.54–3.74 Å
Bi ×4 at 0.3246 0.0000 0.2714; neighbours 5 Pt at 2.87–3.47 Å, 1 Bi at 3.29 Å, 2 I at 3.53 Å
Bi ×4 at 0.4849 0.0000 0.2174; neighbours 4 Pt at 2.82–3.06 Å, 1 Bi at 3.29 Å, 3 I at 3.37–3.59 Å
Bi ×4 at 0.1827 0.5000 0.0311; neighbours 3 Pt at 2.77 Å, 2 I at 3.77 Å
Pt ×2 at 0.5000 0.0000 0.5000; neighbours 4 Pt at 2.76 Å, 6 Bi at 2.84–3.47 Å
Pt ×4 at 0.4480 0.5000 0.3420; neighbours 3 Pt at 2.75 Å, 6 Bi at 2.76–2.90 Å
Pt ×4 at 0.3469 0.5000 0.1261; neighbours 1 Pt at 2.75 Å, 7 Bi at 2.77–3.06 Å
I ×2 at 0.0000 0.0000 0.0000; neighbours 8 Bi at 3.59–3.77 Å
I ×4 at 0.1838 0.5000 0.3243; neighbours 6 Bi at 3.37–3.74 Å
Volume 442.6 Å³ per formula unit, formation energy -316 kJ/mol

Bi9Rh2I3
Space group P2_1/m (No. 11), 28 atoms in the conventional cell
Cell: a = 7.508 Å, b = 13.778 Å, c = 9.043 Å, β = 109.85 °
Bi ×2 at 0.8166 0.7500 0.1495; neighbours 2 Rh at 2.86 Å, 3 I at 3.75 Å
Bi ×2 at 0.9091 0.7500 0.8236; neighbours 2 Rh at 2.83 Å, 3 I at 3.62–3.80 Å
Bi ×2 at 0.3018 0.7500 0.1247; neighbours 2 Rh at 2.84 Å, 1 I at 3.58 Å
Bi ×4 at 0.1738 0.8639 0.3781; neighbours 1 Rh at 2.79 Å, 3 I at 3.65–3.72 Å
Bi ×4 at 0.1530 0.9623 0.8141; neighbours 2 Rh at 2.81 Å, 2 I at 3.59 Å
Bi ×4 at 0.3202 0.0306 0.1479; neighbours 2 Rh at 2.78 Å, 3 I at 3.58–3.79 Å
Rh ×4 at 0.0225 0.8978 0.0548; neighbours 8 Bi at 2.78–2.86 Å, 1 Rh at 2.97 Å
I ×2 at 0.4087 0.7500 0.7683; neighbours 9 Bi at 3.58–3.75 Å
I ×4 at 0.6862 0.8962 0.4499; neighbours 7 Bi at 3.59–3.80 Å
Volume 439.9 Å³ per formula unit, formation energy -256 kJ/mol